# Relaxed crystal structures (computed, ±0.05 eV per atom)

### SrPSe3
Space group P2_1/c (No. 14), 20 atoms in the conventional cell
Cell: a = 6.964 Å, b = 7.760 Å, c = 11.810 Å, β = 124.45 °
Sr ×4 at 0.2858 0.1080 0.7491; neighbours 9 Se at 3.15–4.03 Å
P ×4 at 0.6222 0.1060 0.5636; neighbours 3 Se at 2.17–2.19 Å, 1 P at 2.23 Å
Se ×4 at 0.8676 0.5021 0.2662; neighbours 1 P at 2.17 Å, 3 Sr at 3.15–4.03 Å
Se ×4 at 0.7787 0.3005 0.9584; neighbours 1 P at 2.19 Å, 3 Sr at 3.24–3.32 Å
Se ×4 at 0.3905 0.1967 0.0540; neighbours 1 P at 2.18 Å, 3 Sr at 3.17–3.32 Å
Volume 131.6 Å³ per formula unit, formation energy -5.71 eV per formula unit

### Er2CuGe6
Space group Amm2 (No. 38), 18 atoms in the conventional cell
Cell: a = 4.040 Å, b = 3.967 Å, c = 21.036 Å
Er ×2 at 0.0000 0.5000 0.4956; neighbours 10 Ge at 2.93–3.09 Å, 6 Er at 3.97–4.04 Å
Er ×2 at 0.0000 0.0000 0.3308; neighbours 10 Ge at 3.05–3.35 Å, 4 Cu at 3.06 Å, 6 Er at 3.97–4.04 Å
Cu ×2 at 0.5000 0.5000 0.2757; neighbours 5 Ge at 2.29–2.39 Å, 4 Er at 3.06 Å
Ge ×2 at 0.0000 0.5000 0.2149; neighbours 2 Cu at 2.39 Å, 5 Ge at 2.46–2.83 Å, 2 Er at 3.14 Å
Ge ×2 at 0.0000 0.5000 0.0980; neighbours 5 Ge at 2.46–2.83 Å, 2 Er at 2.93 Å
Ge ×2 at 0.5000 0.0000 0.4580; neighbours 2 Ge at 2.51 Å, 6 Er at 2.94–3.35 Å
Ge ×2 at 0.5000 0.5000 0.3846; neighbours 1 Cu at 2.29 Å, 2 Ge at 2.51 Å, 6 Er at 3.05–3.09 Å
Ge ×2 at 0.5000 0.0000 0.0967; neighbours 5 Ge at 2.47–2.83 Å, 2 Er at 2.93 Å
Ge ×2 at 0.5000 0.0000 0.2140; neighbours 2 Cu at 2.37 Å, 5 Ge at 2.47–2.83 Å, 2 Er at 3.18 Å
Volume 168.6 Å³ per formula unit, formation energy -4.10 eV per formula unit

### RbNaTi2P2O10
Space group Pna2_1 (No. 33), 64 atoms in the conventional cell
Cell: a = 12.779 Å, b = 6.303 Å, c = 10.589 Å
Rb ×4 at 0.5953 0.1578 0.5779; neighbours 11 O at 2.79–3.74 Å
Na ×4 at 0.6559 0.7505 0.2944; neighbours 8 O at 2.50–2.90 Å
Ti ×4 at 0.6261 0.4795 0.0098; neighbours 6 O at 1.74–2.13 Å
Ti ×4 at 0.7498 0.2536 0.2684; neighbours 6 O at 1.74–2.10 Å
P ×4 at 0.5014 0.3374 0.2754; neighbours 4 O at 1.51–1.55 Å
P ×4 at 0.6861 0.9861 0.0269; neighbours 4 O at 1.52–1.54 Å
O ×4 at 0.9923 0.0204 0.3943; neighbours 1 P at 1.55 Å, 1 Ti at 1.96 Å, 1 Na at 2.90 Å, 1 Rb at 3.10 Å
O ×4 at 0.8796 0.2887 0.5531; neighbours 1 P at 1.53 Å, 1 Ti at 2.00 Å, 1 Na at 2.61 Å, 2 Rb at 2.79–3.74 Å
O ×4 at 0.7216 0.4498 0.1583; neighbours 2 Ti at 1.74–2.00 Å, 1 Na at 2.52 Å, 1 Rb at 2.81 Å
O ×4 at 0.7732 0.0121 0.4014; neighbours 2 Ti at 1.74–2.10 Å, 1 Na at 2.50 Å, 1 Rb at 3.08 Å
O ×4 at 0.7403 0.4550 0.4141; neighbours 1 P at 1.53 Å, 1 Ti at 2.00 Å, 1 Na at 2.50 Å, 1 Rb at 3.16 Å
O ×4 at 0.6119 0.1715 0.0036; neighbours 1 P at 1.52 Å, 1 Ti at 1.95 Å, 1 Rb at 3.45 Å
O ×4 at 0.5160 0.4790 0.1612; neighbours 1 P at 1.51 Å, 1 Ti at 2.13 Å, 1 Rb at 2.84 Å, 1 Na at 2.85 Å
O ×4 at 0.7539 0.0209 0.1455; neighbours 1 P at 1.54 Å, 1 Ti at 1.96 Å, 1 Na at 2.64 Å, 1 Rb at 3.08 Å
O ×4 at 0.9018 0.2982 0.2620; neighbours 1 P at 1.54 Å, 1 Ti at 1.96 Å, 1 Rb at 2.99 Å
O ×4 at 0.5953 0.1864 0.2955; neighbours 1 P at 1.55 Å, 1 Ti at 2.04 Å, 1 Na at 2.85 Å, 1 Rb at 3.00 Å
Volume 213.2 Å³ per formula unit, formation energy -46.08 eV per formula unit

### CuC2O4
Space group P2_1 (No. 4), 14 atoms in the conventional cell
Cell: a = 3.961 Å, b = 8.836 Å, c = 5.990 Å, β = 106.88 °
Cu ×2 at 0.8421 0.9827 0.4833; neighbours 1 C at 1.91 Å, 3 O at 1.94–2.08 Å
C ×2 at 0.8293 0.3267 0.5259; neighbours 2 O at 1.23–1.28 Å, 1 Cu at 1.91 Å
C ×2 at 0.7357 0.6834 0.9747; neighbours 2 O at 1.16 Å
O ×2 at 0.3517 0.9456 0.4670; neighbours 1 C at 1.28 Å, 2 Cu at 1.94–2.08 Å
O ×2 at 0.4201 0.0795 0.9921; neighbours 1 C at 1.16 Å
O ×2 at 0.7241 0.1952 0.5166; neighbours 1 C at 1.23 Å, 1 Cu at 1.96 Å
O ×2 at 0.8962 0.7870 0.9438; neighbours 1 C at 1.16 Å
Volume 100.3 Å³ per formula unit, formation energy -6.62 eV per formula unit

### Ba2GeAs2
Space group P2_1/c (No. 14), 20 atoms in the conventional cell
Cell: a = 8.712 Å, b = 9.639 Å, c = 7.620 Å, β = 105.94 °
Ba ×4 at 0.0176 0.3377 0.8979; neighbours 6 As at 3.26–3.62 Å, 4 Ge at 3.37–3.79 Å, 9 Ba at 3.54–5.29 Å
Ba ×4 at 0.5015 0.1411 0.2569; neighbours 6 As at 3.27–3.45 Å, 1 Ge at 3.58 Å, 10 Ba at 4.33–5.19 Å
Ge ×4 at 0.1393 0.5315 0.5248; neighbours 2 As at 2.40 Å, 1 Ge at 2.43 Å, 5 Ba at 3.37–3.79 Å
As ×4 at 0.7445 0.3980 0.1656; neighbours 1 Ge at 2.40 Å, 6 Ba at 3.27–3.58 Å
As ×4 at 0.7368 0.6003 0.6665; neighbours 1 Ge at 2.40 Å, 6 Ba at 3.26–3.62 Å
Volume 153.8 Å³ per formula unit, formation energy -5.26 eV per formula unit

### Al2Cr2O7
Space group P1 (No. 1), 22 atoms in the conventional cell
Cell: a = 6.174 Å, b = 6.400 Å, c = 6.495 Å, α = 73.48 °, β = 74.47 °, γ = 70.53 °
Al ×1 at 0.9412 0.2629 0.8322; neighbours 4 O at 1.73–1.81 Å
Al ×1 at 0.8659 0.8672 0.9625; neighbours 4 O at 1.73–1.81 Å
Al ×1 at 0.4268 0.8598 0.8141; neighbours 6 O at 1.84–2.25 Å
Al ×1 at 0.8444 0.7598 0.4982; neighbours 6 O at 1.85–2.09 Å
Cr ×1 at 0.2773 0.9412 0.3641; neighbours 5 O at 1.75–2.04 Å
Cr ×1 at 0.3864 0.4049 0.4466; neighbours 4 O at 1.63–1.81 Å
Cr ×1 at 0.9372 0.3798 0.3009; neighbours 6 O at 1.88–2.00 Å
Cr ×1 at 0.3827 0.2985 0.9749; neighbours 6 O at 1.68–2.13 Å
O ×1 at 0.1122 0.9761 0.8123; neighbours 3 Al at 1.81–1.84 Å
O ×1 at 0.7479 0.7929 0.7873; neighbours 3 Al at 1.74–1.86 Å
O ×1 at 0.4163 0.2285 0.6960; neighbours 2 Cr at 1.71–1.93 Å, 1 Al at 2.25 Å
O ×1 at 0.9658 0.0478 0.4001; neighbours 2 Cr at 1.79–2.00 Å, 1 Al at 2.09 Å
O ×1 at 0.5128 0.8637 0.5155; neighbours 1 Cr at 1.83 Å, 2 Al at 1.86–1.91 Å
O ×1 at 0.7034 0.1552 0.9857; neighbours 2 Al at 1.77–1.81 Å, 1 Cr at 1.90 Å
O ×1 at 0.1937 0.6637 0.4808; neighbours 2 Cr at 1.72–1.91 Å, 1 Al at 2.02 Å
O ×1 at 0.6208 0.4555 0.2798; neighbours 2 Cr at 1.63–1.88 Å
O ×1 at 0.9065 0.7050 0.2204; neighbours 2 Al at 1.73–1.85 Å, 1 Cr at 1.95 Å
O ×1 at 0.2797 0.2710 0.2978; neighbours 4 Cr at 1.81–2.04 Å
O ×1 at 0.0577 0.3562 0.9961; neighbours 1 Al at 1.75 Å, 2 Cr at 1.89–1.95 Å
O ×1 at 0.4019 0.5664 0.9134; neighbours 1 Cr at 1.68 Å, 1 Al at 1.85 Å
O ×1 at 0.8849 0.4430 0.5864; neighbours 2 Al at 1.73–1.89 Å, 1 Cr at 1.93 Å
O ×1 at 0.3847 0.9510 0.0849; neighbours 2 Cr at 1.75–2.13 Å, 1 Al at 1.93 Å
Volume 113.9 Å³ per formula unit, formation energy -28.17 eV per formula unit

* * *

# Relaxed crystal structure (±0.05 eV/atom)

### Ho3ReB7
Space group Cmcm (No. 63), 44 atoms in the conventional cell
Cell: a = 3.494 Å, b = 15.636 Å, c = 9.272 Å
Ho ×8 at 0.5000 0.1057 0.0598; neighbours 11 B at 2.62–2.72 Å, 2 Re at 2.99–3.04 Å, 7 Ho at 3.43–3.59 Å
Ho ×4 at 0.0000 0.2570 0.2500; neighbours 11 B at 2.63–3.31 Å, 1 Re at 2.97 Å, 8 Ho at 3.43–3.59 Å
Re ×4 at 0.0000 0.4471 0.2500; neighbours 10 B at 2.32 Å, 5 Ho at 2.97–3.04 Å, 2 Re at 3.49 Å
B ×4 at 0.0000 0.0450 0.2500; neighbours 2 B at 1.76 Å, 2 Re at 2.32 Å, 5 Ho at 2.66–3.31 Å
B ×8 at 0.5000 0.2728 0.0336; neighbours 3 B at 1.84–1.99 Å, 6 Ho at 2.62–2.72 Å
B ×8 at 0.5000 0.3679 0.3498; neighbours 3 B at 1.83–1.85 Å, 2 Re at 2.33 Å, 4 Ho at 2.63–2.65 Å
B ×8 at 0.5000 0.4801 0.4054; neighbours 3 B at 1.76–1.86 Å, 2 Re at 2.32 Å, 4 Ho at 2.63–2.65 Å
Volume 126.6 Å³ per formula unit, formation energy -0.695 eV/atom